Relaxed crystal structures (calculated, ±1.2 kcal/mol per atom)

### LiPt2Zn
Space group P4/mmm (No. 123), 4 atoms in the conventional cell
Cell: a = 2.976 Å, c = 5.908 Å
Li ×1 at 0.0000 0.0000 0.0000; neighbours 8 Pt at 2.54 Å, 2 Zn at 2.95 Å, 4 Li at 2.98 Å
Zn ×1 at 0.0000 0.0000 0.5000; neighbours 8 Pt at 2.60 Å, 2 Li at 2.95 Å, 4 Zn at 2.98 Å
Pt ×2 at 0.5000 0.5000 0.7585; neighbours 4 Li at 2.54 Å, 4 Zn at 2.60 Å, 6 Pt at 2.85–3.05 Å
Volume 52.3 Å³ per formula unit, formation energy -48 kcal/mol
Same arrangement of atoms: MgAg2Cd, Ti2FeCu, MnIr2Al, HfTiRu2

---

### LiPtZn2
Space group Fm-3m (No. 225), 16 atoms in the conventional cell
Cell: a = 6.037 Å
Li ×4 at 0.0000 0.5000 0.0000; neighbours 8 Zn at 2.61 Å, 6 Pt at 3.02 Å
Zn ×8 at 0.2500 0.7500 0.7500; neighbours 4 Li at 2.61 Å, 4 Pt at 2.61 Å, 6 Zn at 3.02 Å
Pt ×4 at 0.0000 0.0000 0.0000; neighbours 8 Zn at 2.61 Å, 6 Li at 3.02 Å
Volume 55.0 Å³ per formula unit, formation energy -50 kcal/mol
Same arrangement of atoms: Yb2RhAg, Sc2TcCu, CrRu2Ge, MnCo2Al


Relaxed crystal structures (±0.07 eV per atom)

### LiZr2Pt
Space group Imm2 (No. 44), 8 atoms in the conventional cell
Cell: a = 3.369 Å, b = 4.516 Å, c = 9.617 Å
Li ×2; neighbours 2 Pt at 2.65 Å, 8 Zr at 2.86–3.21 Å
Zr ×2; neighbours 4 Pt at 2.82 Å, 6 Zr at 3.06–3.37 Å, 4 Li at 3.07–3.21 Å
Zr ×2; neighbours 4 Pt at 2.84–3.39 Å, 4 Li at 2.86 Å, 6 Zr at 3.06–3.37 Å
Pt ×2; neighbours 2 Li at 2.65 Å, 8 Zr at 2.82–3.39 Å, 2 Pt at 3.37 Å
Volume 73.1 Å³ per formula unit, formation energy -1.35 eV per formula unit

### LiZrPt2
Space group Fm-3m (No. 225), 16 atoms in the conventional cell
Cell: a = 6.340 Å
Li ×4; neighbours 8 Pt at 2.75 Å, 6 Zr at 3.17 Å
Zr ×4; neighbours 8 Pt at 2.75 Å, 6 Li at 3.17 Å
Pt ×8; neighbours 4 Zr at 2.75 Å, 4 Li at 2.75 Å, 6 Pt at 3.17 Å
Volume 63.7 Å³ per formula unit, formation energy -3.22 eV per formula unit
Same arrangement of atoms: Ti2CoIr, HfTiTc2, ScVOs2, TaOs2Al

### Li3Pu
Space group I4/mmm (No. 139), 8 atoms in the conventional cell
Cell: a = 4.419 Å, c = 9.609 Å
Li ×4; neighbours 4 Li at 3.12 Å, 4 Pu at 3.26 Å
Li ×2; neighbours 4 Pu at 3.12 Å
Pu ×2; neighbours 12 Li at 3.12–3.26 Å, 4 Pu at 4.42 Å
Volume 93.8 Å³ per formula unit, formation energy 1.24 eV per formula unit